# Crystal structures (calculated, ±0.03 eV per atom)

### SrCaMnRuO6
Space group P2_1 (No. 4), 20 atoms in the conventional cell
Cell: a = 5.399 Å, b = 5.424 Å, c = 7.665 Å, β = 90.03 °
Sr ×2 at 0.2447 0.0273 0.5003
Ca ×2 at 0.2560 0.9606 0.9997
Mn ×2 at 0.7515 0.9986 0.2452
Ru ×2 at 0.7513 0.9990 0.7548
O ×2 at 0.1745 0.5187 0.9976
O ×2 at 0.3037 0.4962 0.5019
O ×2 at 0.4649 0.2102 0.2082
O ×2 at 0.0388 0.7845 0.7247
O ×2 at 0.0352 0.7895 0.2748
O ×2 at 0.4601 0.2152 0.7923
Volume 112.2 Å³ per formula unit, formation energy -22.52 eV per formula unit

---

### K2Se2O
Space group C2/c (No. 15), 20 atoms in the conventional cell
Cell: a = 11.790 Å, b = 6.613 Å, c = 6.607 Å, β = 92.93 °
K ×8 at 0.6170 0.7235 0.1254
Se ×8 at 0.8781 0.7331 0.3601
O ×4 at 0.5000 0.3776 0.2500
Volume 128.6 Å³ per formula unit, formation energy -4.74 eV per formula unit

---

### MgFe4O8
Space group R-3m (No. 166), 39 atoms in the conventional cell
Cell: a = 5.692 Å, c = 14.623 Å
Mg ×3 at 0.3333 0.6667 0.1667
Fe ×9 at 0.5000 0.0000 0.0000
Fe ×3 at 0.0000 0.0000 0.0000
O ×18 at 0.4910 0.9820 0.2628
O ×6 at 0.0000 0.0000 0.2681
Volume 136.8 Å³ per formula unit, formation energy -20.97 eV per formula unit